# Median bond lengths in relaxed crystals (calculated)

bond,neighbours,"average length, median (Å)","average length, middle 80% (Å)",crystals,example
Sr(II)–I,6,3.26,3.24–3.29,40,BaSrI4
Sr(II)–I,7,3.36,3.34–3.42,22,BaSr2I6
Sr(II)–I,8,3.45,3.42–3.46,21,CsSr2I5

---

| bond | neighbours | average length, median (Å) | average length, middle 80% (Å) | crystals | example |
| --- | --- | --- | --- | --- | --- |
| Sr(II)–F | 8 | 2.48 | 2.45–2.53 | 7 | Ba2SrMg4F14 |
| Sr(II)–F | 9 | 2.58 | 2.53–2.67 | 7 | SrGaF5 |

---

| bond | neighbours | average length, median (Å) | average length, middle 80% (Å) | crystals | example |
| --- | --- | --- | --- | --- | --- |
| Mn(VI)–O | 4 | 1.65 | 1.65–1.66 | 10 | Na2MnO4 |
| Mn(VI)–O | 6 | 1.84 | 1.83–1.88 | 20 | KBaLaMnO6 |